## Crystal structure (computed, ±0.7 kcal/mol per atom)

Cs2TlBiF6
Space group Fm-3m (No. 225), 40 atoms in the conventional cell
Cell: a = 9.709 Å
Cs ×8 at 0.2500 0.7500 0.7500; neighbours 12 F at 3.44 Å
Tl ×4 at 0.5000 0.5000 0.0000; neighbours 6 F at 2.62 Å
Bi ×4 at 0.5000 0.5000 0.5000; neighbours 6 F at 2.24 Å
F ×24 at 0.7305 0.0000 0.0000; neighbours 1 Bi at 2.24 Å, 1 Tl at 2.62 Å, 4 Cs at 3.44 Å
Volume 228.8 Å³ per formula unit, formation energy −570 kcal/mol